Crystal structures (computed, machine-learned potential, ±0.03 eV/atom)

### Ba3Fe10SnO20
Space group C2/m (No. 12), 68 atoms in the conventional cell
Cell: a = 16.005 Å, b = 11.848 Å, c = 5.223 Å, β = 107.73 °
Ba ×2; neighbours 8 O at 2.67–3.33 Å
Ba ×4; neighbours 10 O at 2.57–3.60 Å
Fe ×8; neighbours 4 O at 1.84–1.89 Å
Fe ×8; neighbours 4 O at 1.84–1.89 Å
Fe ×4; neighbours 6 O at 1.96–2.09 Å
Sn ×2; neighbours 6 O at 2.00–2.07 Å
O ×8; neighbours 2 Fe at 1.84 Å, 2 Ba at 2.80–3.41 Å
O ×8; neighbours 3 Fe at 1.89–1.96 Å
O ×4; neighbours 1 Sn at 2.00 Å, 2 Fe at 2.09 Å, 1 Ba at 2.57 Å
O ×8; neighbours 2 Fe at 1.86 Å, 2 Ba at 2.78–2.82 Å
O ×4; neighbours 2 Fe at 1.85 Å, 3 Ba at 2.67–3.60 Å
O ×8; neighbours 2 Fe at 1.88–2.02 Å, 1 Sn at 2.07 Å, 1 Ba at 3.01 Å
Volume 471.7 Å³ per formula unit, formation energy -2.021 eV/atom

---

### Na10Ti4Nb4Si11SO48
Space group P1 (No. 1), 234 atoms in the conventional cell
Cell: a = 8.831 Å, b = 15.293 Å, c = 21.792 Å, α = 89.79 °, β = 89.95 °, γ = 89.92 °
Na: neighbours 6 to 8 O at 2.31–3.04 Å
Ti: neighbours 6 O at 1.81–2.32 Å
Nb: neighbours 6 O at 1.87–2.05 Å
Si: neighbours 4 O at 1.59–1.65 Å
S: neighbours 4 O at 1.46–1.48 Å
O: neighbours 0 to 1 S at 1.46–1.48 Å, 0 to 1 Ti at 1.81–2.32 Å, 0 to 1 Si at 1.59–1.65 Å, 0 to 3 Na at 2.31–3.04 Å, 0 to 1 Nb at 1.87–2.05 Å
Volume 981.1 Å³ per formula unit, formation energy -2.861 eV/atom

---

### ErBiO3
Space group R-3 (No. 148), 30 atoms in the conventional cell
Cell: a = 5.990 Å, c = 14.531 Å
Er ×6; neighbours 6 O at 2.21–2.32 Å
Bi ×6; neighbours 6 O at 2.21–2.55 Å
O ×18; neighbours 2 Bi at 2.21–2.55 Å, 2 Er at 2.21–2.32 Å
Volume 75.3 Å³ per formula unit, formation energy -2.509 eV/atom
Same arrangement of atoms: CoPbO3

---

### V2Se2O13
Space group P1 (No. 1), 136 atoms in the conventional cell
Cell: a = 10.556 Å, b = 10.661 Å, c = 18.613 Å, α = 86.39 °, β = 89.51 °, γ = 89.75 °
V: neighbours 5 to 6 O at 1.56–2.70 Å
Se: neighbours 3 O at 1.62–1.82 Å
O: neighbours 0 to 1 Se at 1.62–1.82 Å, 0 to 2 V at 1.56–2.70 Å, 0 to 2 O at 1.18–1.58 Å
Volume 261.3 Å³ per formula unit, formation energy -1.063 eV/atom